Crystal structures (computed, machine-learned potential, ±0.05 eV/atom)

### Y2Fe17H3
Space group P6_3/mmc (No. 194), 44 atoms in the conventional cell
Cell: a = 8.555 Å, c = 8.257 Å
Y ×2; neighbours 3 H at 2.50 Å, 20 Fe at 2.94–3.22 Å
Y ×2; neighbours 3 H at 2.44 Å, 12 Fe at 3.04–3.13 Å
Fe ×12; neighbours 1 H at 1.82 Å, 10 Fe at 2.39–2.72 Å, 2 Y at 3.04–3.10 Å
Fe ×4; neighbours 13 Fe at 2.37–2.72 Å, 1 Y at 2.94 Å
Fe ×12; neighbours 1 H at 1.92 Å, 9 Fe at 2.48–2.68 Å, 2 Y at 3.13 Å
Fe ×6; neighbours 10 Fe at 2.44–2.62 Å, 2 Y at 3.22 Å
H ×6; neighbours 4 Fe at 1.82–1.92 Å, 2 Y at 2.44–2.50 Å
Volume 261.7 Å³ per formula unit, formation energy -0.038 eV/atom

### Hf2Fe
Space group Fd-3m (No. 227), 96 atoms in the conventional cell
Cell: a = 11.999 Å
Hf ×16; neighbours 6 Fe at 2.64 Å, 12 Hf at 3.08–4.24 Å
Hf ×48; neighbours 4 Fe at 2.76–3.06 Å, 10 Hf at 3.08–3.20 Å
Fe ×32; neighbours 9 Hf at 2.64–3.06 Å, 3 Fe at 3.01 Å
Volume 54.0 Å³ per formula unit, formation energy -0.164 eV/atom